Polymorphs of Na3C2O8 (calculated, ±2 kcal/mol)

A) C2/c, 154.8 Å³ per formula unit, energy above the lowest 0.0 kcal/mol; a = 17.726 Å, b = 3.842 Å, c = 9.953 Å, β = 114.0 °
   Na: 6 to 7 O at 2.33–2.56 Å
   C: 3 O at 1.26–1.32 Å
   O: 0 to 1 C at 1.26–1.32 Å, 2 to 3 Na at 2.33–2.56 Å, 0 to 1 O at 1.19 Å

B) C2, 157.8 Å³ per formula unit, energy above the lowest 14.2 kcal/mol; a = 20.416 Å, b = 3.494 Å, c = 10.022 Å, β = 118.0 °
   Na: 6 to 8 O at 2.24–2.95 Å
   C: 3 O at 1.21–1.54 Å
   O: 0 to 1 C at 1.21–1.54 Å, 0 to 1 O at 1.31–1.46 Å, 2 to 3 Na at 2.24–2.95 Å